## Crystal structures (computed, machine-learned potential, ±0.07 eV per atom)

### U6Ni3Cu3Sb8
Space group C2 (No. 5), 40 atoms in the conventional cell
Cell: a = 13.372 Å, b = 9.464 Å, c = 9.432 Å, β = 134.81 °
U ×4 at 0.1225 0.7520 0.3681; neighbours 1 Ni at 2.84 Å, 3 Cu at 2.91–2.93 Å, 8 Sb at 3.23–3.34 Å, 8 U at 4.35–4.50 Å
U ×2 at 0.0000 0.3707 0.0000; neighbours 2 Ni at 2.88 Å, 2 Cu at 2.92 Å, 8 Sb at 3.24–3.34 Å, 8 U at 4.39–4.46 Å
U ×2 at 0.0000 0.1296 0.5000; neighbours 2 Ni at 2.87 Å, 2 Cu at 2.91 Å, 8 Sb at 3.24–3.35 Å, 8 U at 4.40–4.46 Å
U ×4 at 0.7460 0.4984 0.1190; neighbours 3 Ni at 2.87–2.89 Å, 1 Cu at 2.94 Å, 8 Sb at 3.22–3.33 Å, 8 U at 4.35–4.50 Å
Cu ×2 at 0.5000 0.1246 0.5000; neighbours 4 Sb at 2.64 Å, 4 U at 2.93–2.94 Å
Cu ×4 at 0.2495 0.0002 0.6248; neighbours 4 Sb at 2.65 Å, 4 U at 2.91 Å
Ni ×4 at 0.1250 0.2497 0.8745; neighbours 4 Sb at 2.62 Å, 4 U at 2.87–2.89 Å
Ni ×2 at 0.0000 0.8752 0.0000; neighbours 4 Sb at 2.63 Å, 4 U at 2.84–2.87 Å
Sb ×4 at 0.4200 0.9171 0.5890; neighbours 1 Ni at 2.62 Å, 2 Cu at 2.64 Å, 6 U at 3.24–3.33 Å
Sb ×4 at 0.9196 0.0832 0.7526; neighbours 2 Ni at 2.63 Å, 1 Cu at 2.66 Å, 6 U at 3.22–3.34 Å
Sb ×4 at 0.6696 0.3303 0.7531; neighbours 1 Ni at 2.62 Å, 2 Cu at 2.65 Å, 6 U at 3.24–3.35 Å
Sb ×4 at 0.1679 0.6693 0.0843; neighbours 2 Ni at 2.62 Å, 1 Cu at 2.65 Å, 6 U at 3.23–3.34 Å
Volume 423.4 Å³ per formula unit, formation energy -12.28 eV per formula unit

### Sc2NiCu
Space group Fm-3m (No. 225), 16 atoms in the conventional cell
Cell: a = 6.403 Å
Sc ×8 at 0.7500 0.7500 0.2500; neighbours 4 Ni at 2.77 Å, 4 Cu at 2.77 Å, 6 Sc at 3.20 Å
Cu ×4 at 0.5000 0.0000 0.5000; neighbours 8 Sc at 2.77 Å
Ni ×4 at 0.0000 0.5000 0.0000; neighbours 8 Sc at 2.77 Å
Volume 65.6 Å³ per formula unit, formation energy -1.50 eV per formula unit
Same arrangement of atoms: MgPm2Ge, Lu2RuAl, Gd2CdIn, Er2IrZn

### Cu2NiSnSe4
Space group I-4 (No. 82), 16 atoms in the conventional cell
Cell: a = 5.612 Å, c = 11.255 Å
Cu ×2 at 0.0000 0.0000 0.5000; neighbours 4 Se at 2.40 Å
Cu ×2 at 0.0000 0.5000 0.7500; neighbours 4 Se at 2.40 Å
Ni ×2 at 0.0000 0.0000 0.0000; neighbours 4 Se at 2.38 Å
Sn ×2 at 0.5000 0.0000 0.7500; neighbours 4 Se at 2.55 Å
Se ×8 at 0.7635 0.7402 0.8819; neighbours 1 Ni at 2.38 Å, 2 Cu at 2.40 Å, 1 Sn at 2.55 Å
Volume 177.2 Å³ per formula unit, formation energy -2.81 eV per formula unit
Same arrangement of atoms: Cu2InGaSe4, Cu2AlInSe4, FeCu2InTe4

### SrCu3NiSe4
Space group P-43m (No. 215), 9 atoms in the conventional cell
Cell: a = 5.960 Å
Sr ×1 at 0.0000 0.0000 0.0000; neighbours 4 Se at 2.85 Å
Cu ×3 at 0.5000 0.0000 0.5000; neighbours 4 Se at 2.50 Å
Ni ×1 at 0.5000 0.5000 0.5000; neighbours 4 Se at 2.31 Å
Se ×4 at 0.7237 0.7237 0.7237; neighbours 1 Ni at 2.31 Å, 3 Cu at 2.50 Å, 1 Sr at 2.85 Å
Volume 211.8 Å³ per formula unit, formation energy -4.66 eV per formula unit
Same arrangement of atoms: SrCu3GaSe4, Cu3NiPbSe4, CaCu3NiSe4, CdCoCu3Se4

### ZnCu3NiSe4
Space group P-43m (No. 215), 9 atoms in the conventional cell
Cell: a = 5.576 Å
Zn ×1 at 0.0000 0.0000 0.0000; neighbours 4 Se at 2.44 Å
Cu ×3 at 0.5000 0.0000 0.5000; neighbours 4 Se at 2.41 Å
Ni ×1 at 0.5000 0.5000 0.5000; neighbours 4 Se at 2.39 Å
Se ×4 at 0.7477 0.7477 0.7477; neighbours 1 Ni at 2.39 Å, 3 Cu at 2.41 Å, 1 Zn at 2.44 Å
Volume 173.4 Å³ per formula unit, formation energy -2.53 eV per formula unit
Same arrangement of atoms: TlBaCu3Se4, SrCu3InSe4, CdCu3AlSe4, NaCu3TiSe4

### UNi8Cu2Si2
Space group Fmmm (No. 69), 52 atoms in the conventional cell
Cell: a = 4.827 Å, b = 11.281 Å, c = 11.532 Å
U ×4 at 0.0000 0.0000 0.0000; neighbours 12 Ni at 2.80–3.02 Å, 4 Cu at 3.07 Å, 4 Si at 3.13 Å, 2 U at 4.83 Å
Cu ×8 at 0.2500 0.7500 0.5000; neighbours 8 Ni at 2.40–2.53 Å, 2 Cu at 2.41 Å, 2 U at 3.07 Å
Si ×8 at 0.2500 0.0000 0.2500; neighbours 8 Ni at 2.32–2.42 Å, 2 Si at 2.41 Å, 2 U at 3.13 Å
Ni ×16 at 0.0000 0.6092 0.1150; neighbours 2 Si at 2.32 Å, 2 Cu at 2.40 Å, 6 Ni at 2.46–2.65 Å, 2 U at 3.02 Å
Ni ×16 at 0.5000 0.8296 0.3233; neighbours 2 Si at 2.42 Å, 9 Ni at 2.47–3.01 Å, 2 Cu at 2.53 Å, 1 U at 2.80 Å
Volume 157.0 Å³ per formula unit, formation energy -3.71 eV per formula unit

### U2NiCu3Si4
Space group P-4m2 (No. 115), 10 atoms in the conventional cell
Cell: a = 3.947 Å, c = 9.853 Å
U ×2 at 0.5000 0.0000 0.2535; neighbours 10 Si at 3.02–3.83 Å, 2 Ni at 3.13 Å, 6 Cu at 3.13–3.18 Å, 4 U at 3.95 Å
Cu ×1 at 0.0000 0.0000 0.0000; neighbours 4 Si at 2.38 Å, 4 Cu at 2.79 Å, 4 U at 3.18 Å
Cu ×1 at 0.0000 0.0000 0.5000; neighbours 4 Si at 2.33 Å, 4 Ni at 2.79 Å, 4 U at 3.13 Å
Cu ×1 at 0.5000 0.5000 0.0000; neighbours 4 Si at 2.38 Å, 4 Cu at 2.79 Å, 4 U at 3.18 Å
Si ×2 at 0.0000 0.5000 0.3736; neighbours 2 Ni at 2.33 Å, 2 Cu at 2.33 Å, 1 Si at 2.35 Å, 5 U at 3.03–3.67 Å
Si ×2 at 0.5000 0.0000 0.8647; neighbours 1 Si at 2.35 Å, 4 Cu at 2.38 Å, 5 U at 3.02–3.83 Å
Ni ×1 at 0.5000 0.5000 0.5000; neighbours 4 Si at 2.33 Å, 4 Cu at 2.79 Å, 4 U at 3.13 Å
Volume 153.5 Å³ per formula unit, formation energy -5.08 eV per formula unit

### Ni2CuSn
Space group Fm-3m (No. 225), 16 atoms in the conventional cell
Cell: a = 5.924 Å
Cu ×4 at 0.0000 0.5000 0.0000; neighbours 8 Ni at 2.57 Å, 6 Sn at 2.96 Å
Ni ×8 at 0.7500 0.7500 0.7500; neighbours 4 Cu at 2.57 Å, 4 Sn at 2.57 Å, 6 Ni at 2.96 Å
Sn ×4 at 0.0000 0.0000 0.0000; neighbours 8 Ni at 2.57 Å, 6 Cu at 2.96 Å
Volume 52.0 Å³ per formula unit, formation energy -0.87 eV per formula unit
Same arrangement of atoms: ScRh2Ge, Y2RuIr, CaHoPd2, Sr2UMn

---

## Crystal structures (±0.05 eV/atom)

### Ta4Ni9Cu3
Space group Pmm2 (No. 25), 16 atoms in the conventional cell
Cell: a = 4.282 Å, b = 10.355 Å, c = 4.460 Å
Ta ×2; neighbours 9 Ni at 2.54–2.62 Å, 5 Cu at 2.64–3.59 Å, 4 Ta at 3.61–3.70 Å
Ta ×1; neighbours 8 Ni at 2.56–2.61 Å, 6 Cu at 2.59–3.59 Å, 4 Ta at 3.70 Å
Ta ×1; neighbours 10 Ni at 2.53–2.62 Å, 2 Cu at 2.60 Å, 4 Ta at 3.61 Å
Cu ×2; neighbours 8 Ni at 2.48–2.68 Å, 6 Ta at 2.59–3.59 Å
Cu ×1; neighbours 8 Ni at 2.51–2.65 Å, 6 Ta at 2.64–3.59 Å
Ni ×1; neighbours 8 Ni at 2.52–2.62 Å, 4 Ta at 2.54–2.60 Å
Ni ×2; neighbours 6 Ni at 2.52–2.62 Å, 4 Ta at 2.55–2.62 Å, 2 Cu at 2.59 Å
Ni ×2; neighbours 4 Cu at 2.51–2.65 Å, 4 Ta at 2.58–2.62 Å, 4 Ni at 2.59–2.63 Å
Ni ×2; neighbours 2 Cu at 2.48–2.68 Å, 4 Ta at 2.53–2.62 Å, 6 Ni at 2.58–2.60 Å
Ni ×2; neighbours 4 Cu at 2.50–2.64 Å, 4 Ta at 2.56–2.62 Å, 4 Ni at 2.58–2.63 Å
Volume 197.8 Å³ per formula unit, formation energy -0.254 eV/atom

---

### TbNi4Cu
Space group P-6m2 (No. 187), 6 atoms in the conventional cell
Cell: a = 4.893 Å, c = 3.956 Å
Tb ×1; neighbours 15 Ni at 2.83–3.15 Å, 3 Cu at 2.83 Å, 2 Tb at 3.96 Å
Cu ×1; neighbours 9 Ni at 2.44–2.83 Å, 3 Tb at 2.83 Å
Ni ×1; neighbours 6 Ni at 2.43 Å, 3 Tb at 2.83 Å, 3 Cu at 2.83 Å
Ni ×3; neighbours 6 Ni at 2.43–2.46 Å, 2 Cu at 2.44 Å, 4 Tb at 3.15 Å
Volume 82.0 Å³ per formula unit, formation energy -0.290 eV/atom
Same arrangement of atoms: ErNi4Al, TbNi4Al, DyNi4Al

---

### TbNi3Cu2
Space group P6/mmm (No. 191), 6 atoms in the conventional cell
Cell: a = 4.941 Å, c = 3.946 Å
Tb ×1; neighbours 6 Cu at 2.85 Å, 12 Ni at 3.16 Å, 2 Tb at 3.95 Å
Cu ×2; neighbours 6 Ni at 2.43 Å, 3 Tb at 2.85 Å, 3 Cu at 2.85 Å
Ni ×3; neighbours 4 Cu at 2.43 Å, 4 Ni at 2.47 Å, 4 Tb at 3.16 Å
Volume 83.4 Å³ per formula unit, formation energy -0.260 eV/atom
Same arrangement of atoms: SmMn2Ni3, LaMn2Ni3, CeCu2Zn3, CePd2Ga3

---

### TiNiCu
Space group I4mm (No. 107), 6 atoms in the conventional cell
Cell: a = 3.113 Å, c = 7.926 Å
Ti ×2; neighbours 5 Ni at 2.53–2.71 Å, 5 Cu at 2.57–2.60 Å, 4 Ti at 3.11 Å
Cu ×2; neighbours 5 Ni at 2.57–2.64 Å, 5 Ti at 2.57–2.60 Å, 4 Cu at 3.11 Å
Ni ×2; neighbours 5 Ti at 2.53–2.71 Å, 5 Cu at 2.57–2.64 Å
Volume 38.4 Å³ per formula unit, formation energy -0.288 eV/atom
Same arrangement of atoms: LiFeAs

---

### Ti8NiCu3
Space group P4/mmm (No. 123), 12 atoms in the conventional cell
Cell: a = 2.953 Å, c = 20.974 Å
Ti ×2; neighbours 4 Ni at 2.62 Å, 9 Ti at 2.81–3.15 Å, 1 Cu at 3.59 Å
Ti ×2; neighbours 5 Cu at 2.71–3.60 Å, 9 Ti at 2.82–3.43 Å
Ti ×2; neighbours 5 Cu at 2.70–3.61 Å, 9 Ti at 2.82–3.43 Å
Ti ×2; neighbours 4 Cu at 2.70 Å, 9 Ti at 2.81–3.43 Å, 1 Ni at 3.45 Å
Cu ×2; neighbours 10 Ti at 2.70–3.61 Å, 4 Cu at 2.95 Å
Cu ×1; neighbours 10 Ti at 2.70–3.60 Å, 4 Cu at 2.95 Å
Ni ×1; neighbours 10 Ti at 2.62–3.45 Å, 4 Ni at 2.95 Å
Volume 182.9 Å³ per formula unit, formation energy -0.138 eV/atom

---

### Y2Ni12Cu5
Space group P6_3/mmc (No. 194), 38 atoms in the conventional cell
Cell: a = 8.296 Å, c = 8.063 Å
Y ×2; neighbours 18 Ni at 2.88–3.21 Å, 2 Y at 4.03 Å
Y ×2; neighbours 8 Cu at 2.86–3.13 Å, 12 Ni at 2.97–3.06 Å
Cu ×4; neighbours 4 Cu at 2.34–2.54 Å, 9 Ni at 2.63–2.73 Å, 1 Y at 2.86 Å
Cu ×6; neighbours 8 Ni at 2.40 Å, 2 Cu at 2.54 Å, 2 Y at 3.13 Å
Ni ×12; neighbours 6 Ni at 2.38–2.56 Å, 4 Cu at 2.40–2.73 Å, 2 Y at 2.88–2.97 Å
Ni ×12; neighbours 6 Ni at 2.38–2.50 Å, 3 Cu at 2.42–2.63 Å, 3 Y at 3.00–3.21 Å
Volume 240.3 Å³ per formula unit, formation energy -0.160 eV/atom
Same arrangement of atoms: Lu2Ni12Ga5, Ho2Fe5Co12